# Relaxed crystal structures (computed, ±0.05 eV per atom)

NaMg6Co
Space group Amm2 (No. 38), 16 atoms in the conventional cell
Cell: a = 4.730 Å, b = 7.389 Å, c = 9.578 Å
Na ×2; neighbours 12 Mg at 3.00–3.71 Å, 2 Co at 3.71 Å
Mg ×4; neighbours 2 Co at 2.89–3.17 Å, 8 Mg at 2.98–3.44 Å, 2 Na at 3.00 Å
Mg ×2; neighbours 10 Mg at 2.98–3.26 Å, 2 Na at 3.24 Å
Mg ×4; neighbours 2 Co at 2.82 Å, 9 Mg at 2.96–3.44 Å, 2 Na at 3.00–3.10 Å
Mg ×2; neighbours 10 Mg at 2.96–3.26 Å, 2 Co at 3.27 Å, 2 Na at 3.71 Å
Co ×2; neighbours 10 Mg at 2.82–3.27 Å, 2 Na at 3.71 Å
Volume 167.4 Å³ per formula unit, formation energy 1.43 eV per formula unit

NaMg6Co
Space group Cmmm (No. 65), 32 atoms in the conventional cell
Cell: a = 14.688 Å, b = 14.723 Å, c = 3.201 Å
Na ×2; neighbours 2 Na at 3.20 Å, 12 Mg at 3.47–3.74 Å
Na ×2; neighbours 2 Na at 3.20 Å, 12 Mg at 3.47–3.74 Å
Mg ×4; neighbours 10 Mg at 3.08–3.20 Å, 2 Na at 3.62–3.74 Å
Mg ×4; neighbours 10 Mg at 3.09–3.20 Å, 2 Na at 3.61–3.74 Å
Mg ×8; neighbours 2 Co at 2.66 Å, 8 Mg at 3.00–3.20 Å, 2 Na at 3.47 Å
Mg ×8; neighbours 2 Co at 2.66 Å, 8 Mg at 3.00–3.20 Å, 2 Na at 3.47 Å
Co ×4; neighbours 8 Mg at 2.66 Å, 2 Co at 3.20 Å
Volume 173.1 Å³ per formula unit, formation energy 0.70 eV per formula unit

Na2MgCo2O4
Space group Cm (No. 8), 18 atoms in the conventional cell
Cell: a = 12.528 Å, b = 3.101 Å, c = 5.579 Å, β = 94.40 °
Na ×2; neighbours 5 O at 2.27–2.70 Å
Na ×2; neighbours 5 O at 2.28–2.45 Å
Mg ×2; neighbours 4 O at 1.93–2.01 Å
Co ×2; neighbours 5 O at 2.06–2.17 Å
Co ×2; neighbours 4 O at 1.91–2.02 Å
O ×2; neighbours 3 Co at 1.98–2.12 Å, 3 Na at 2.27–2.41 Å
O ×2; neighbours 1 Co at 1.91 Å, 2 Mg at 1.93 Å, 1 Na at 2.28 Å
O ×2; neighbours 1 Mg at 1.98 Å, 3 Co at 2.02–2.17 Å, 2 Na at 2.37 Å
O ×2; neighbours 1 Mg at 2.01 Å, 2 Co at 2.06 Å, 4 Na at 2.45–2.70 Å
Volume 108.1 Å³ per formula unit, formation energy -14.83 eV per formula unit

Na8MgCo2O8
Space group P1 (No. 1), 19 atoms in the conventional cell
Cell: a = 5.709 Å, b = 5.822 Å, c = 8.685 Å, α = 71.22 °, β = 81.24 °, γ = 68.33 °
Na ×1; neighbours 5 O at 2.26–2.55 Å
Na ×1; neighbours 5 O at 2.21–2.92 Å
Na ×1; neighbours 5 O at 2.28–2.68 Å
Na ×1; neighbours 4 O at 2.27–2.40 Å
Na ×1; neighbours 5 O at 2.25–2.88 Å
Na ×1; neighbours 5 O at 2.34–2.81 Å
Na ×1; neighbours 5 O at 2.28–2.53 Å
Na ×1; neighbours 4 O at 2.22–2.37 Å
Mg ×1; neighbours 4 O at 1.98–2.06 Å
Co ×1; neighbours 4 O at 1.80–1.94 Å
Co ×1; neighbours 4 O at 1.77–1.97 Å
O ×1; neighbours 1 Co at 1.83 Å, 5 Na at 2.21–2.53 Å
O ×1; neighbours 1 Co at 1.97 Å, 1 Mg at 2.06 Å, 5 Na at 2.39–2.81 Å
O ×1; neighbours 1 Co at 1.91 Å, 1 Mg at 2.00 Å, 4 Na at 2.28–2.55 Å
O ×1; neighbours 1 Co at 1.77 Å, 4 Na at 2.22–2.48 Å
O ×1; neighbours 1 Co at 1.91 Å, 1 Mg at 1.98 Å, 4 Na at 2.32–2.59 Å
O ×1; neighbours 1 Co at 1.80 Å, 6 Na at 2.25–2.88 Å
O ×1; neighbours 1 Co at 1.94 Å, 1 Mg at 2.00 Å, 4 Na at 2.23–2.92 Å
O ×1; neighbours 1 Co at 1.92 Å, 6 Na at 2.37–2.68 Å
Volume 253.8 Å³ per formula unit, formation energy -30.18 eV per formula unit

Na6MgCo2O6
Space group P-1 (No. 2), 15 atoms in the conventional cell
Cell: a = 4.299 Å, b = 7.384 Å, c = 8.104 Å, α = 116.54 °, β = 90.78 °, γ = 90.47 °
Na ×2; neighbours 4 O at 2.31–2.68 Å
Na ×2; neighbours 4 O at 2.22–2.83 Å
Na ×2; neighbours 4 O at 2.29–2.40 Å
Mg ×1; neighbours 4 O at 2.00–2.04 Å
Co ×2; neighbours 3 O at 1.80–1.94 Å
O ×2; neighbours 1 Co at 1.83 Å, 1 Mg at 2.04 Å, 3 Na at 2.34–2.40 Å
O ×2; neighbours 1 Co at 1.80 Å, 5 Na at 2.22–2.83 Å
O ×2; neighbours 1 Co at 1.94 Å, 1 Mg at 2.00 Å, 4 Na at 2.29–2.68 Å
Volume 230.1 Å³ per formula unit, formation energy -23.10 eV per formula unit

Na3MgCo5O10
Space group P1 (No. 1), 19 atoms in the conventional cell
Cell: a = 4.916 Å, b = 5.411 Å, c = 7.478 Å, α = 83.31 °, β = 70.91 °, γ = 73.03 °
Na ×1; neighbours 6 O at 2.22–2.37 Å
Na ×1; neighbours 6 O at 2.17–2.41 Å
Na ×1; neighbours 6 O at 2.20–2.50 Å
Mg ×1; neighbours 6 O at 2.10–2.50 Å
Co ×1; neighbours 6 O at 1.89–1.99 Å
Co ×1; neighbours 6 O at 1.89–2.03 Å
Co ×1; neighbours 6 O at 1.90–1.98 Å
Co ×1; neighbours 6 O at 1.88–1.99 Å
Co ×1; neighbours 6 O at 1.88–1.97 Å
O ×1; neighbours 3 Co at 1.88–1.91 Å, 2 Na at 2.17–2.27 Å
O ×1; neighbours 3 Co at 1.88–1.91 Å, 2 Na at 2.20–2.22 Å
O ×1; neighbours 3 Co at 1.89–1.90 Å, 2 Na at 2.23–2.30 Å
O ×1; neighbours 3 Co at 1.92–2.03 Å, 1 Mg at 2.21 Å, 2 Na at 2.25–2.30 Å
O ×1; neighbours 3 Co at 1.90–1.95 Å, 2 Na at 2.28–2.37 Å, 1 Mg at 2.50 Å
O ×1; neighbours 3 Co at 1.90–1.99 Å, 1 Mg at 2.10 Å, 1 Na at 2.23 Å
O ×1; neighbours 3 Co at 1.89 Å, 2 Na at 2.26–2.29 Å
O ×1; neighbours 3 Co at 1.94–1.98 Å, 1 Mg at 2.13 Å, 2 Na at 2.30–2.40 Å
O ×1; neighbours 3 Co at 1.91–1.99 Å, 1 Mg at 2.17 Å, 2 Na at 2.41–2.50 Å
O ×1; neighbours 3 Co at 1.90–1.97 Å, 1 Mg at 2.12 Å, 1 Na at 2.27 Å
Volume 179.7 Å³ per formula unit, formation energy -30.68 eV per formula unit

Na2MgCo2O4
Space group R3m (No. 160), 27 atoms in the conventional cell
Cell: a = 3.417 Å, c = 32.679 Å
Na ×3; neighbours 6 O at 2.50–2.64 Å
Na ×3; neighbours 4 O at 1.97–2.41 Å
Mg ×3; neighbours 4 O at 1.97–2.03 Å
Co ×3; neighbours 4 O at 1.96–2.05 Å
Co ×3; neighbours 4 O at 1.92–2.10 Å
O ×3; neighbours 3 Co at 2.05 Å, 3 Na at 2.64 Å
O ×3; neighbours 1 Co at 1.96 Å, 3 Mg at 2.03 Å, 1 Na at 2.41 Å
O ×3; neighbours 1 Co at 1.92 Å, 1 Mg at 1.97 Å, 3 Na at 1.97 Å
O ×3; neighbours 3 Co at 2.10 Å, 3 Na at 2.50 Å
Volume 110.1 Å³ per formula unit, formation energy -14.10 eV per formula unit

Na6MgCo2O6
Space group P-1 (No. 2), 15 atoms in the conventional cell
Cell: a = 5.811 Å, b = 5.872 Å, c = 6.177 Å, α = 90.88 °, β = 114.49 °, γ = 94.95 °
Na ×2; neighbours 4 O at 2.28–2.37 Å
Na ×2; neighbours 6 O at 2.33–2.93 Å
Na ×2; neighbours 4 O at 2.22–2.60 Å
Mg ×1; neighbours 4 O at 2.02–2.06 Å
Co ×2; neighbours 4 O at 1.96–2.01 Å
O ×2; neighbours 1 Co at 2.01 Å, 1 Mg at 2.06 Å, 5 Na at 2.31–2.59 Å
O ×2; neighbours 1 Co at 1.96 Å, 1 Mg at 2.02 Å, 5 Na at 2.22–2.93 Å
O ×2; neighbours 2 Co at 1.99–2.01 Å, 4 Na at 2.24–2.71 Å
Volume 190.8 Å³ per formula unit, formation energy -23.62 eV per formula unit

* * *

# Relaxed crystal structures (±3 kJ/mol per atom)

### Na4MgCo2O6
Space group Cm (No. 8), 26 atoms in the conventional cell
Cell: a = 5.356 Å, b = 9.159 Å, c = 6.797 Å, β = 111.83 °
Na ×4 at 0.8200 0.2985 0.4678
Na ×2 at 0.3244 0.5000 0.2725
Na ×2 at 0.7339 0.5000 0.1161
Mg ×2 at 0.3237 0.5000 0.7145
Co ×4 at 0.0133 0.3048 0.9477
O ×2 at 0.0515 0.5000 0.4417
O ×4 at 0.0926 0.1664 0.7681
O ×4 at 0.9369 0.7888 0.1511
O ×2 at 0.0974 0.5000 0.9050
Volume 154.8 Å³ per formula unit, formation energy -1942 kJ/mol

---

### Na6MgCo2O6
Space group P1 (No. 1), 15 atoms in the conventional cell
Cell: a = 5.609 Å, b = 5.988 Å, c = 7.922 Å, α = 67.88 °, β = 72.53 °, γ = 64.96 °
Na ×1 at 0.2552 0.8681 0.0785
Na ×1 at 0.7225 0.0703 0.9875
Na ×1 at 0.0423 0.8232 0.5179
Na ×1 at 0.1325 0.3104 0.2119
Na ×1 at 0.7728 0.6929 0.3872
Na ×1 at 0.1897 0.2312 0.6702
Mg ×1 at 0.9182 0.5931 0.9008
Co ×1 at 0.5850 0.3645 0.2801
Co ×1 at 0.4285 0.5838 0.7900
O ×1 at 0.8642 0.0752 0.2565
O ×1 at 0.0962 0.8576 0.7909
O ×1 at 0.7042 0.6554 0.1312
O ×1 at 0.2835 0.3147 0.9093
O ×1 at 0.7680 0.5767 0.7151
O ×1 at 0.2371 0.4829 0.3728
Volume 220.1 Å³ per formula unit, formation energy -2318 kJ/mol

---

### Na8MgCo2O8
Space group P1 (No. 1), 19 atoms in the conventional cell
Cell: a = 5.504 Å, b = 5.873 Å, c = 8.750 Å, α = 72.56 °, β = 87.58 °, γ = 70.66 °
Na ×1 at 0.0359 0.8424 0.3325
Na ×1 at 0.5275 0.5193 0.9710
Na ×1 at 0.5349 0.3560 0.3270
Na ×1 at 0.6994 0.3437 0.6924
Na ×1 at 0.0462 0.1738 0.5393
Na ×1 at 0.5154 0.9285 0.1448
Na ×1 at 0.0125 0.4307 0.1568
Na ×1 at 0.0262 0.6439 0.7503
Mg ×1 at 0.4776 0.9677 0.7712
Co ×1 at 0.9925 0.9751 0.9950
Co ×1 at 0.5432 0.8446 0.4884
O ×1 at 0.2491 0.6989 0.1241
O ×1 at 0.2928 0.0774 0.3448
O ×1 at 0.7746 0.5918 0.4277
O ×1 at 0.6784 0.0494 0.5787
O ×1 at 0.4125 0.7074 0.6977
O ×1 at 0.7604 0.8231 0.9382
O ×1 at 0.1294 0.1748 0.8159
O ×1 at 0.7977 0.1678 0.1162
Volume 254.1 Å³ per formula unit, formation energy -2952 kJ/mol

---

### NaMgCo3O6
Space group P1 (No. 1), 11 atoms in the conventional cell
Cell: a = 5.131 Å, b = 5.131 Å, c = 5.700 Å, α = 91.04 °, β = 113.82 °, γ = 118.43 °
Na ×1 at 0.6293 0.8002 0.4129
Mg ×1 at 0.3916 0.1847 0.5489
Co ×1 at 0.0332 0.9879 0.9946
Co ×1 at 0.1607 0.5304 0.7084
Co ×1 at 0.7742 0.3934 0.1100
O ×1 at 0.8585 0.2383 0.8294
O ×1 at 0.4643 0.3320 0.2198
O ×1 at 0.1945 0.8966 0.7643
O ×1 at 0.0020 0.2557 0.3969
O ×1 at 0.5994 0.6047 0.8129
O ×1 at 0.1400 0.8017 0.2564
Volume 116.5 Å³ per formula unit, formation energy -1592 kJ/mol